# Polymorphs of Mn4OF6 (computed, ±1.7 kcal/mol)

A) P4_2/nmc, 130.4 Å³ per formula unit, energy above the lowest 0.0 kcal/mol; a = 7.135 Å, c = 5.124 Å; origin choice 2
   Mn (0.750, 0.999, 0.053): 1 O at 2.06 Å, 6 F at 2.12–2.32 Å
   O (0.750, 0.250, 0.250): 4 Mn at 2.06 Å
   F (0.750, 0.750, 0.827): 4 Mn at 2.12–2.26 Å
   F (0.540, 0.460, 0.750): 4 Mn at 2.18–2.32 Å
B) P6_3mc, 126.3 Å³ per formula unit, energy above the lowest 15.6 kcal/mol; a = 7.291 Å, c = 5.490 Å
   Mn (0.333, 0.667, 0.983): 1 O at 1.94 Å, 3 F at 2.07 Å
   Mn (0.633, 0.816, 0.501): 1 O at 2.02 Å, 5 F at 2.15–2.31 Å
   O (0.333, 0.667, 0.630): 4 Mn at 1.94–2.02 Å
   F (0.130, 0.870, 0.892): 3 Mn at 2.15–2.25 Å
   F (0.082, 0.541, 0.227): 3 Mn at 2.07–2.31 Å

* * *

# Polymorphs of Mn4P3O12 (±12 kJ/mol)

a) Cc, 220.2 Å³ per formula unit, energy above the lowest 0.0 kJ/mol; a = 12.226 Å, b = 12.450 Å, c = 6.422 Å, β = 115.7 °
   Mn: 6 O at 1.84–2.44 Å
   P: 4 O at 1.50–1.57 Å
   O: 1 P at 1.50–1.57 Å, 1 to 3 Mn at 1.84–2.44 Å

b) P-1, 247.3 Å³ per formula unit, energy above the lowest 56.2 kJ/mol; a = 7.579 Å, b = 8.109 Å, c = 9.539 Å, α = 67.5 °, β = 66.7 °, γ = 86.5 °
   Mn: 5 O at 1.83–2.20 Å
   P: 4 O at 1.49–1.59 Å
   O: 1 P at 1.49–1.59 Å, 1 to 2 Mn at 1.83–2.20 Å

c) Cc, 253.8 Å³ per formula unit, energy above the lowest 125.0 kJ/mol; a = 14.388 Å, b = 8.643 Å, c = 9.429 Å, β = 120.0 °
   Mn: 4 to 6 O at 1.86–2.40 Å
   P: 4 O at 1.49–1.58 Å
   O: 1 P at 1.49–1.58 Å, 1 to 2 Mn at 1.86–2.40 Å

d) Cc, 240.2 Å³ per formula unit, energy above the lowest 106.5 kJ/mol; a = 15.098 Å, b = 8.157 Å, c = 9.480 Å, β = 124.6 °
   Mn: 4 to 6 O at 1.90–2.39 Å
   P: 4 O at 1.49–1.58 Å
   O: 1 P at 1.49–1.58 Å, 1 to 2 Mn at 1.90–2.39 Å

* * *

# Polymorphs of Mn4Ta2O9 (±10 kJ/mol)

a) Cc, 172.9 Å³ per formula unit, energy above the lowest 22.5 kJ/mol
   Ta: 6 O at 1.88–2.22 Å
   Mn: 6 O at 2.07–2.42 Å
   O: 1 to 2 Ta at 1.88–2.22 Å, 2 to 3 Mn at 2.07–2.42 Å

b) P-3c1, 174.2 Å³ per formula unit, energy above the lowest 0.0 kJ/mol
   Ta: 6 O at 1.90–2.12 Å
   Mn: 6 O at 2.09–2.30 Å
   O: 2 to 3 Mn at 2.09–2.30 Å, 1 to 2 Ta at 1.90–2.12 Å

c) P1, 186.0 Å³ per formula unit, energy above the lowest 222.6 kJ/mol
   Ta: 6 O at 1.84–2.26 Å, 0 to 1 Mn at 2.76–2.90 Å
   Mn: 4 to 6 O at 1.93–2.69 Å, 0 to 1 Ta at 2.76–2.90 Å
   O: 1 to 2 Ta at 1.84–2.26 Å, 0 to 4 Mn at 1.93–2.69 Å

* * *

# Polymorphs of Mn5Cr3O16 (±7 meV/atom)

A) Cm, 241.6 Å³ per formula unit, energy above the lowest 0 meV/atom
   Mn: 6 O at 1.86–1.94 Å, 0 to 1 Mn at 2.81 Å
   Cr: 6 O at 1.82–1.98 Å
   O: 0 to 2 Cr at 1.82–1.98 Å, 1 to 3 Mn at 1.86–1.94 Å

B) P1, 260.4 Å³ per formula unit, energy above the lowest 70 meV/atom
   Mn: 6 O at 1.88–1.93 Å, 0 to 2 Mn at 2.82 Å
   Cr: 6 O at 1.81–2.01 Å
   O: 1 to 3 Mn at 1.88–1.93 Å, 0 to 2 Cr at 1.81–2.01 Å

* * *

# Polymorphs of Mn5Cr4O12 (±14 kJ/mol)

1) P-1, 225.8 Å³ per formula unit, relative energy 1.8 kJ/mol
   Mn: 4 to 6 O at 1.92–2.17 Å
   Cr: 6 O at 1.96–2.03 Å
   O: 1 to 3 Cr at 1.96–2.03 Å, 1 to 3 Mn at 1.92–2.17 Å

2) P-1, 225.9 Å³ per formula unit, relative energy 0.0 kJ/mol
   Mn: 4 to 6 O at 1.91–2.17 Å
   Cr: 6 O at 1.97–2.02 Å
   O: 1 to 3 Mn at 1.91–2.17 Å, 1 to 3 Cr at 1.97–2.02 Å

* * *

# Polymorphs of Mn5CrP6O24 (±7 meV/atom)

A) P1, 420.9 Å³ per formula unit, relative energy 0 meV/atom; a = 8.368 Å, b = 8.373 Å, c = 8.388 Å, α = 60.4 °, β = 60.5 °, γ = 90.0 °
   Mn: 6 O at 1.81–2.26 Å
   Cr: 6 O at 1.91–2.01 Å
   P: 4 O at 1.49–1.56 Å
   O: 1 P at 1.49–1.56 Å, 0 to 2 Mn at 1.81–2.26 Å, 0 to 1 Cr at 1.91–2.01 Å
B) P1, 421.4 Å³ per formula unit, relative energy 1 meV/atom; a = 8.373 Å, b = 8.377 Å, c = 8.390 Å, α = 60.3 °, β = 60.5 °, γ = 89.9 °
   Mn: 6 O at 1.81–2.26 Å
   Cr: 6 O at 1.91–2.01 Å
   P: 4 O at 1.49–1.56 Å
   O: 1 P at 1.49–1.56 Å, 0 to 2 Mn at 1.81–2.26 Å, 0 to 1 Cr at 1.91–2.01 Å